## LPtIn, L = Pr, Dy, Er, Tm and Lu, space group P-62m (No. 189) (calculated, from a machine-learned potential, ±0.05 eV/atom)

compound  a (Å)  c (Å)  L–Pt distance (Å)  formation energy (eV/atom)
PrPtIn    7.615  4.008  3.05               -1.056
DyPtIn    7.555  3.816  2.98               -1.094
ErPtIn    7.548  3.764  2.97               -1.098
TmPtIn    7.549  3.738  2.96               -1.090
LuPtIn    7.531  3.696  2.95               -1.067

* * *

## XRh2Zn, X = Ti, V, Mn and Fe, space group Fm-3m (No. 225) (±5 kJ/mol per atom)

compound  a (Å)  X–Rh distance (Å)  energy of formation (kJ/mol)
TiRh2Zn   6.036  2.61               -316
VRh2Zn    5.980  2.59               -182
MnRh2Zn   5.998  2.60               -153
FeRh2Zn   5.954  2.58               -125

* * *

## QRh3C, Q = La, Pr, Nd, Sm, Gd, Dy and Ho, space group Pm-3m (No. 221)

| compound | a (Å) | volume per formula unit (Å³) | formation energy (kJ/mol) |
| --- | --- | --- | --- |
| LaRh3C | 4.213 | 74.8 | -175 |
| PrRh3C | 4.182 | 73.1 | -200 |
| NdRh3C | 4.172 | 72.6 | -206 |
| SmRh3C | 4.157 | 71.8 | -216 |
| GdRh3C | 4.146 | 71.3 | -228 |
| DyRh3C | 4.131 | 70.5 | -245 |
| HoRh3C | 4.124 | 70.1 | -252 |

* * *

## GRh3Si2, G = La, Nd, Sm, Gd, Tb, Dy, Ho and Er, space group P6/mmm (No. 191) (±0.05 eV per atom)

| compound | a (Å) | c (Å) | volume per formula unit (Å³) | G–Si distance (Å) | energy of formation (eV per formula unit) |
| --- | --- | --- | --- | --- | --- |
| LaRh3Si2 | 5.582 | 3.635 | 98.1 | 3.22 | -6.06 |
| NdRh3Si2 | 5.528 | 3.630 | 96.1 | 3.19 | -6.11 |
| SmRh3Si2 | 5.508 | 3.625 | 95.3 | 3.18 | -6.11 |
| GdRh3Si2 | 5.489 | 3.627 | 94.6 | 3.17 | -6.10 |
| TbRh3Si2 | 5.477 | 3.624 | 94.2 | 3.16 | -6.11 |
| DyRh3Si2 | 5.469 | 3.623 | 93.9 | 3.16 | -6.10 |
| HoRh3Si2 | 5.462 | 3.622 | 93.6 | 3.15 | -6.09 |
| ErRh3Si2 | 5.454 | 3.620 | 93.3 | 3.15 | -6.06 |